## Relaxed crystal structures (computed, ±1.2 kcal/mol per atom)

### He
Space group P6/mmm (No. 191), 1 atoms in the conventional cell
Cell: a = 2.961 Å, c = 2.835 Å
He ×1 at 0.0000 0.0000 0.0000
Volume 21.5 Å³ per formula unit, formation energy 0 kcal/mol

---

### Hf
Space group P6/mmm (No. 191), 3 atoms in the conventional cell
Cell: a = 4.966 Å, c = 3.095 Å
Hf ×2 at 0.6667 0.3333 0.5000; neighbours 17 Hf at 2.87–4.22 Å
Hf ×1 at 0.0000 0.0000 0.0000; neighbours 14 Hf at 3.09–3.26 Å
Volume 22.0 Å³ per formula unit, formation energy 1 kcal/mol

---

### Hf2Hg
Space group I4/mmm (No. 139), 6 atoms in the conventional cell
Cell: a = 3.313 Å, c = 11.594 Å
Hf ×4 at 0.0000 0.0000 0.6645; neighbours 4 Hg at 3.02 Å, 9 Hf at 3.07–3.81 Å
Hg ×2 at 0.5000 0.5000 0.5000; neighbours 8 Hf at 3.02 Å
Volume 63.6 Å³ per formula unit, formation energy -18 kcal/mol

---

### LiHfHg2
Space group P4/mmm (No. 123), 4 atoms in the conventional cell
Cell: a = 4.878 Å, c = 3.271 Å
Li ×1 at 0.5000 0.5000 0.0000; neighbours 8 Hg at 2.94 Å, 4 Hf at 3.45 Å
Hf ×1 at 0.0000 0.0000 0.0000; neighbours 8 Hg at 2.94 Å, 2 Hf at 3.27 Å, 4 Li at 3.45 Å
Hg ×2 at 0.0000 0.5000 0.5000; neighbours 4 Li at 2.94 Å, 4 Hf at 2.94 Å, 2 Hg at 3.27 Å
Volume 77.8 Å³ per formula unit, formation energy -28 kcal/mol

---

### HgHfO3
Space group R32 (No. 155), 15 atoms in the conventional cell
Cell: a = 5.413 Å, c = 7.707 Å
Hf ×3 at 0.3333 0.6667 0.1667; neighbours 6 O at 2.08 Å
Hg ×3 at 0.6667 0.3333 0.3333; neighbours 3 O at 2.20 Å
O ×9 at 0.0000 0.4067 0.0000; neighbours 2 Hf at 2.08 Å, 1 Hg at 2.20 Å
Volume 65.2 Å³ per formula unit, formation energy -268 kcal/mol

---

### Hf2ReHg
Space group Imm2 (No. 44), 8 atoms in the conventional cell
Cell: a = 3.437 Å, b = 4.614 Å, c = 9.599 Å
Hf ×2 at 0.0000 0.5000 0.9789; neighbours 4 Re at 2.74–3.52 Å, 4 Hg at 2.90 Å, 6 Hf at 3.11–3.44 Å
Hf ×2 at 0.5000 0.5000 0.2490; neighbours 4 Re at 2.88 Å, 4 Hg at 3.09–3.21 Å, 6 Hf at 3.11–3.44 Å
Re ×2 at 0.0000 0.0000 0.2562; neighbours 8 Hf at 2.74–3.52 Å, 4 Hg at 2.88–3.40 Å, 2 Re at 3.44 Å
Hg ×2 at 0.5000 0.0000 0.0160; neighbours 4 Re at 2.88–3.40 Å, 8 Hf at 2.90–3.21 Å
Volume 76.1 Å³ per formula unit, formation energy -5 kcal/mol


## Relaxed crystal structure (±0.05 eV/atom)

ScHfHg2
Space group Amm2 (No. 38), 8 atoms in the conventional cell
Cell: a = 4.522 Å, b = 3.348 Å, c = 11.136 Å
Hf ×2 at 0.5000 0.5000 0.2119
Sc ×2 at 0.0000 0.0000 0.0362
Hg ×2 at 0.5000 0.5000 0.9564
Hg ×2 at 0.0000 0.0000 0.2954
Volume 84.3 Å³ per formula unit, formation energy -0.326 eV/atom